Crystal structure (computed, ±0.03 eV/atom)

### Li9Co5Mn2O16
Space group P1 (No. 1), 32 atoms in the conventional cell
Cell: a = 2.833 Å, b = 4.965 Å, c = 18.569 Å, α = 94.04 °, β = 90.82 °, γ = 90.37 °
Li ×1 at 0.0032 0.6051 0.8627; neighbours 6 O at 1.86–2.35 Å
Li ×1 at 0.4906 0.7450 0.7518; neighbours 6 O at 2.10–2.25 Å
Li ×1 at 0.9661 0.8862 0.6295; neighbours 6 O at 1.94–2.24 Å
Li ×1 at 0.4695 0.0024 0.5039; neighbours 6 O at 2.04–2.11 Å
Li ×1 at 0.9821 0.1272 0.3800; neighbours 6 O at 2.01–2.33 Å
Li ×1 at 0.5378 0.2439 0.2527; neighbours 6 O at 1.98–2.17 Å
Li ×1 at 0.0198 0.3796 0.1277; neighbours 6 O at 2.05–2.14 Å
Li ×1 at 0.5114 0.4963 0.9949; neighbours 6 O at 1.98–2.19 Å
Li ×1 at 0.9966 0.2560 0.7519; neighbours 6 O at 1.98–2.10 Å
Mn ×1 at 0.0087 0.0006 0.9995; neighbours 6 O at 1.85–1.95 Å
Mn ×1 at 0.4980 0.6254 0.3753; neighbours 6 O at 1.89–2.16 Å
Co ×1 at 0.4987 0.1246 0.8715; neighbours 6 O at 1.82–2.05 Å
Co ×1 at 0.4879 0.3755 0.6278; neighbours 6 O at 1.77–1.97 Å
Co ×1 at 0.9734 0.5048 0.5014; neighbours 6 O at 1.89–1.96 Å
Co ×1 at 0.0311 0.7453 0.2482; neighbours 6 O at 1.92 Å
Co ×1 at 0.5195 0.8739 0.1250; neighbours 6 O at 1.89–1.94 Å
O ×1 at 0.5018 0.8363 0.9453; neighbours 2 Mn at 1.89 Å, 3 Li at 1.98–2.35 Å, 1 Co at 2.05 Å
O ×1 at 0.9922 0.9546 0.8199; neighbours 2 Co at 1.88 Å, 4 Li at 1.96–2.14 Å
O ×1 at 0.4757 0.0905 0.6796; neighbours 1 Co at 1.77 Å, 5 Li at 1.94–2.25 Å
O ×1 at 0.9830 0.2259 0.5652; neighbours 3 Co at 1.89–1.95 Å, 3 Li at 2.08–2.13 Å
O ×1 at 0.4699 0.3394 0.4411; neighbours 1 Mn at 1.94 Å, 2 Co at 1.94–1.96 Å, 3 Li at 2.02–2.11 Å
O ×1 at 0.0545 0.4493 0.3094; neighbours 2 Mn at 1.91–2.16 Å, 1 Co at 1.92 Å, 3 Li at 1.98–2.15 Å
O ×1 at 0.5243 0.5922 0.1885; neighbours 3 Co at 1.89–1.92 Å, 3 Li at 2.05–2.17 Å
O ×1 at 0.0122 0.7150 0.0657; neighbours 2 Co at 1.93 Å, 1 Mn at 1.94 Å, 3 Li at 2.09–2.19 Å
O ×1 at 0.4980 0.4168 0.8174; neighbours 1 Co at 1.82 Å, 5 Li at 1.86–2.10 Å
O ×1 at 0.9831 0.5480 0.6791; neighbours 2 Co at 1.85–1.90 Å, 4 Li at 1.97–2.15 Å
O ×1 at 0.4810 0.6568 0.5584; neighbours 3 Co at 1.89–1.97 Å, 3 Li at 2.05–2.24 Å
O ×1 at 0.9455 0.8026 0.4385; neighbours 2 Mn at 1.89–2.13 Å, 1 Co at 1.95 Å, 3 Li at 2.01–2.10 Å
O ×1 at 0.5370 0.9068 0.3063; neighbours 2 Co at 1.92 Å, 1 Mn at 1.96 Å, 3 Li at 2.01–2.33 Å
O ×1 at 0.0259 0.0292 0.1830; neighbours 3 Co at 1.91 Å, 3 Li at 2.08–2.16 Å
O ×1 at 0.5156 0.1634 0.0600; neighbours 1 Co at 1.94 Å, 2 Mn at 1.95 Å, 3 Li at 2.11–2.14 Å
O ×1 at 0.0059 0.2813 0.9387; neighbours 1 Mn at 1.85 Å, 2 Co at 2.01 Å, 3 Li at 2.01–2.21 Å
Volume 260.5 Å³ per formula unit, formation energy -1.834 eV/atom